# Crystal structure (computed, machine-learned potential, ±0.03 eV per atom)

### Na3LaTiSi2SO12
Space group Cc (No. 9), 80 atoms in the conventional cell
Cell: a = 15.386 Å, b = 8.681 Å, c = 9.439 Å, β = 125.09 °
Na ×4 at 0.3316 0.9042 0.3958; neighbours 7 O at 2.22–2.98 Å
Na ×4 at 0.1636 0.4686 0.0895; neighbours 6 O at 2.31–2.49 Å
Na ×4 at 0.2207 0.1978 0.4482; neighbours 6 O at 2.36–2.84 Å
La ×4 at 0.0708 0.1979 0.6293; neighbours 7 O at 2.27–2.92 Å
Ti ×4 at 0.4182 0.2277 0.3764; neighbours 6 O at 1.85–2.52 Å
Si ×4 at 0.1784 0.1364 0.0610; neighbours 4 O at 1.59–1.67 Å
Si ×4 at 0.4939 0.0640 0.7360; neighbours 4 O at 1.59–1.68 Å
S ×4 at 0.3382 0.5563 0.4678; neighbours 4 O at 1.44–1.51 Å
O ×4 at 0.6930 0.6269 0.9080; neighbours 1 Si at 1.59 Å, 2 Na at 2.22–2.84 Å, 1 La at 2.27 Å
O ×4 at 0.5570 0.9500 0.6932; neighbours 1 Si at 1.59 Å, 1 La at 2.31 Å, 2 Na at 2.45–2.98 Å
O ×4 at 0.4012 0.6708 0.6114; neighbours 1 S at 1.50 Å, 1 Ti at 2.52 Å, 1 La at 2.53 Å, 1 Na at 2.62 Å
O ×4 at 0.7767 0.0426 0.0008; neighbours 1 S at 1.44 Å, 2 Na at 2.36–2.41 Å
O ×4 at 0.9238 0.5425 0.2858; neighbours 1 Si at 1.68 Å, 1 Ti at 1.85 Å, 1 Na at 2.49 Å
O ×4 at 0.0628 0.7774 0.4883; neighbours 1 Si at 1.67 Å, 1 Ti at 1.88 Å, 1 Na at 2.49 Å
O ×4 at 0.2745 0.3576 0.8047; neighbours 1 S at 1.47 Å, 2 Na at 2.31–2.41 Å, 1 La at 2.92 Å
O ×4 at 0.0635 0.3178 0.3921; neighbours 1 Si at 1.60 Å, 2 Na at 2.40–2.45 Å, 1 La at 2.41 Å
O ×4 at 0.1873 0.0353 0.6280; neighbours 1 Si at 1.59 Å, 2 Na at 2.27–2.48 Å, 1 La at 2.29 Å
O ×4 at 0.2673 0.2491 0.2213; neighbours 1 Si at 1.65 Å, 1 Ti at 1.91 Å, 2 Na at 2.33–2.66 Å
O ×4 at 0.4066 0.1514 0.5486; neighbours 1 Si at 1.67 Å, 1 Ti at 1.86 Å, 2 Na at 2.47 Å
O ×4 at 0.4208 0.4677 0.4636; neighbours 1 S at 1.51 Å, 1 Ti at 2.23 Å, 1 La at 2.76 Å
Volume 257.9 Å³ per formula unit, formation energy -55.00 eV per formula unit

* * *

# Polymorphs of LiLa5Ti8O24 (±7 meV/atom)

A) Pm, 463.6 Å³ per formula unit, relative energy 21 meV/atom
   Li: 4 O at 1.95–2.09 Å
   La: 12 O at 2.41–3.04 Å
   Ti: 6 O at 1.81–2.12 Å
   O: 2 Ti at 1.81–2.12 Å, 2 to 3 La at 2.41–3.04 Å, 0 to 1 Li at 1.95–2.09 Å

B) P1, 459.8 Å³ per formula unit, relative energy 2 meV/atom
   Li: 4 O at 2.03–2.23 Å
   La: 12 O at 2.42–3.17 Å
   Ti: 6 O at 1.78–2.20 Å
   O: 2 Ti at 1.78–2.20 Å, 0 to 4 La at 2.42–3.17 Å, 0 to 1 Li at 2.03–2.23 Å

C) Pmm2, 460.2 Å³ per formula unit, relative energy 0 meV/atom
   Li: 4 O at 1.96–2.20 Å
   La: 12 O at 2.48–3.01 Å
   Ti: 6 O at 1.86–2.05 Å
   O: 2 Ti at 1.86–2.05 Å, 1 to 4 La at 2.48–3.01 Å, 0 to 1 Li at 1.96–2.20 Å

D) Cm, 461.7 Å³ per formula unit, relative energy 7 meV/atom
   Li: 3 O at 1.99–2.10 Å
   La: 12 O at 2.49–3.08 Å
   Ti: 6 O at 1.83–2.08 Å
   O: 2 Ti at 1.83–2.08 Å, 1 to 4 La at 2.49–3.08 Å, 0 to 1 Li at 1.99–2.10 Å

* * *

# Crystal structures (±0.03 eV per atom)

### LiLa5Ti8O24
Space group P1 (No. 1), 38 atoms in the conventional cell
Cell: a = 5.448 Å, b = 9.454 Å, c = 9.495 Å, α = 70.09 °, β = 89.52 °, γ = 89.84 °
Li ×1 at 0.8466 0.8459 0.7092
La ×1 at 0.2626 0.8686 0.1360
La ×1 at 0.7584 0.6158 0.3883
La ×1 at 0.2641 0.3696 0.6355
La ×1 at 0.7634 0.1195 0.8903
La ×1 at 0.2657 0.1231 0.3781
Ti ×1 at 0.7650 0.5051 0.7717
Ti ×1 at 0.7691 0.7303 0.0101
Ti ×1 at 0.7663 0.2419 0.5089
Ti ×1 at 0.7628 0.9993 0.2612
Ti ×1 at 0.2629 0.7439 0.5243
Ti ×1 at 0.2638 0.2641 0.0084
Ti ×1 at 0.2727 0.4939 0.2460
Ti ×1 at 0.2800 0.9810 0.7615
O ×1 at 0.7109 0.8758 0.1230
O ×1 at 0.4877 0.8837 0.3809
O ×1 at 0.4927 0.6324 0.1162
O ×1 at 0.3043 0.6220 0.3787
O ×1 at 0.8128 0.6356 0.8674
O ×1 at 0.8037 0.1168 0.3824
O ×1 at 0.5529 0.8833 0.8505
O ×1 at 0.5101 0.6244 0.6308
O ×1 at 0.4910 0.1209 0.1404
O ×1 at 0.0013 0.8530 0.3594
O ×1 at 0.5131 0.3717 0.3662
O ×1 at 0.9956 0.6363 0.1578
O ×1 at 0.2122 0.3567 0.1454
O ×1 at 0.1875 0.8839 0.6174
O ×1 at 0.7102 0.3711 0.6256
O ×1 at 0.4674 0.1317 0.6009
O ×1 at 0.0263 0.3765 0.4060
O ×1 at 0.5123 0.3710 0.8807
O ×1 at 0.0105 0.1015 0.1157
O ×1 at 0.0301 0.8824 0.9032
O ×1 at 0.0052 0.5992 0.6096
O ×1 at 0.3093 0.1196 0.8759
O ×1 at 0.0093 0.3510 0.8597
O ×1 at 0.9844 0.1308 0.6539
Volume 459.8 Å³ per formula unit, formation energy -132.55 eV per formula unit

### LiLa3Ti4O12
Space group Cm (No. 8), 40 atoms in the conventional cell
Cell: a = 7.787 Å, b = 7.702 Å, c = 7.811 Å, β = 90.54 °
Li ×2 at 0.3113 0.5000 0.4281
La ×2 at 0.7442 0.5000 0.9944
La ×2 at 0.7603 0.5000 0.4980
La ×2 at 0.2419 0.5000 0.9828
Ti ×4 at 0.0064 0.2534 0.2534
Ti ×4 at 0.9976 0.2486 0.7384
O ×2 at 0.4642 0.5000 0.2031
O ×2 at 0.4915 0.5000 0.7999
O ×4 at 0.7546 0.2995 0.2459
O ×4 at 0.7473 0.2664 0.7561
O ×4 at 0.9902 0.1996 0.4974
O ×4 at 0.0031 0.2920 0.9987
O ×2 at 0.0522 0.5000 0.2904
O ×2 at 0.0020 0.5000 0.7135
Volume 234.2 Å³ per formula unit, formation energy -68.73 eV per formula unit

### LiLa4Ti3O12
Space group P-1 (No. 2), 20 atoms in the conventional cell
Cell: a = 5.545 Å, b = 5.578 Å, c = 7.815 Å, α = 89.74 °, β = 89.96 °, γ = 89.71 °
Li ×1 at 0.5000 0.0000 0.5000
La ×2 at 0.0072 0.9642 0.7407
La ×2 at 0.4910 0.4537 0.7385
Ti ×1 at 0.0000 0.5000 0.0000
Ti ×1 at 0.0000 0.5000 0.5000
Ti ×1 at 0.5000 0.0000 0.0000
O ×2 at 0.0755 0.4900 0.2499
O ×2 at 0.2192 0.2135 0.9543
O ×2 at 0.2018 0.2222 0.5376
O ×2 at 0.2901 0.7174 0.9551
O ×2 at 0.2744 0.7011 0.5389
O ×2 at 0.4189 0.9824 0.2371
Volume 241.7 Å³ per formula unit, formation energy -70.76 eV per formula unit

* * *

# Polymorphs of La2Ti2O7 (±7 kJ/mol)

A) Pna2_1, 138.0 Å³ per formula unit, energy above the lowest 0.0 kJ/mol; a = 25.701 Å, b = 7.770 Å, c = 5.527 Å
   La: 8 to 12 O at 2.37–3.40 Å
   Ti: 6 O at 1.76–2.28 Å
   O: 1 to 2 Ti at 1.76–2.28 Å, 2 to 4 La at 2.37–3.40 Å
B) P2_1, 138.0 Å³ per formula unit, energy above the lowest 0.0 kJ/mol; a = 7.769 Å, b = 5.528 Å, c = 12.999 Å, β = 98.6 °
   La: 8 to 12 O at 2.37–3.40 Å
   Ti: 6 O at 1.76–2.28 Å
   O: 1 to 2 Ti at 1.76–2.28 Å, 2 to 4 La at 2.37–3.40 Å
C) Fd-3m, 140.0 Å³ per formula unit, energy above the lowest 73.8 kJ/mol; a = 10.386 Å
   La: 8 O at 2.25–2.60 Å
   Ti: 6 O at 1.98 Å
   O: 2 to 4 La at 2.25–2.60 Å, 0 to 2 Ti at 1.98 Å
D) Cmc2_1, 137.4 Å³ per formula unit, energy above the lowest 7.2 kJ/mol; a = 3.904 Å, b = 25.391 Å, c = 5.545 Å
   La: 9 to 12 O at 2.42–3.07 Å
   Ti: 6 O at 1.78–2.27 Å
   O: 1 to 2 Ti at 1.78–2.27 Å, 2 to 4 La at 2.42–3.07 Å

* * *

# Polymorphs of MgLa2TiO6 (±6 kJ/mol)

a) P2_1/c, 120.4 Å³ per formula unit, relative energy 0.0 kJ/mol; a = 5.533 Å, b = 5.562 Å, c = 9.579 Å, β = 125.2 °
   La (0.256, 0.466, 0.749): 12 O at 2.40–3.31 Å
   Mg (0.000, 0.500, 0.000): 6 O at 2.05 Å
   Ti (0.500, 0.000, 0.000): 6 O at 1.95 Å
   O (0.819, 0.516, 0.743): 1 Ti at 1.95 Å, 1 Mg at 2.05 Å, 4 La at 2.40–3.16 Å
   O (0.333, 0.278, 0.041): 1 Ti at 1.96 Å, 1 Mg at 2.06 Å, 4 La at 2.44–3.31 Å
   O (0.737, 0.209, 0.960): 1 Ti at 1.95 Å, 1 Mg at 2.06 Å, 4 La at 2.44–3.30 Å

b) R-3, 119.5 Å³ per formula unit, relative energy 6.5 kJ/mol; a = 5.566 Å, c = 13.366 Å
   La (0.000, 0.000, 0.250): 12 O at 2.41–3.16 Å
   Mg (0.000, 0.000, 0.500): 6 O at 2.04 Å
   Ti (0.333, 0.667, 0.667): 6 O at 1.94 Å
   O (0.104, 0.761, 0.585): 1 Ti at 1.94 Å, 1 Mg at 2.04 Å, 4 La at 2.41–3.16 Å

* * *

# Polymorphs of CoLa2TiO6 (±1.5 kcal/mol)

1) P2_1/c, 121.8 Å³ per formula unit, relative energy 0.0 kcal/mol; a = 5.534 Å, b = 5.615 Å, c = 9.594 Å, β = 125.2 °
   La (0.759, 0.957, 0.251): 12 O at 2.40–3.39 Å
   Ti (0.500, 0.500, 0.000): 6 O at 1.95 Å
   Co (0.000, 0.500, 0.500): 6 O at 2.08–2.09 Å
   O (0.744, 0.219, 0.043): 1 Ti at 1.96 Å, 1 Co at 2.09 Å, 4 La at 2.44–3.39 Å
   O (0.662, 0.520, 0.242): 1 Ti at 1.95 Å, 1 Co at 2.08 Å, 4 La at 2.40–3.20 Å
   O (0.822, 0.702, 0.041): 1 Ti at 1.95 Å, 1 Co at 2.09 Å, 4 La at 2.43–3.39 Å

2) Fm-3m, 119.8 Å³ per formula unit, relative energy 20.7 kcal/mol; a = 7.824 Å
   La (0.750, 0.750, 0.750): 12 O at 2.77 Å
   Ti (0.500, 0.500, 0.000): 6 O at 1.91 Å
   Co (0.000, 0.000, 0.500): 6 O at 2.00 Å
   O (0.000, 0.744, 0.500): 1 Ti at 1.91 Å, 1 Co at 2.00 Å, 4 La at 2.77 Å

* * *

# Polymorphs of BaCuLaTiO6 (±7 meV/atom)

1) Pmma, 119.2 Å³ per formula unit, relative energy 0 meV/atom
   Ba: 12 O at 2.78–2.89 Å
   La: 12 O at 2.54–2.78 Å
   Ti: 6 O at 1.92–1.99 Å
   Cu: 6 O at 1.92–1.98 Å
   O: 0 to 2 Ti at 1.92–1.99 Å, 0 to 4 La at 2.54–2.78 Å, 0 to 4 Ba at 2.78–2.89 Å, 0 to 2 Cu at 1.92–1.98 Å

2) F-43m, 119.5 Å³ per formula unit, relative energy 76 meV/atom
   Ba: 12 O at 2.76 Å
   La: 12 O at 2.76 Å
   Ti: 6 O at 1.94 Å
   Cu: 6 O at 1.97 Å
   O: 1 Ti at 1.94 Å, 1 Cu at 1.97 Å, 2 La at 2.76 Å, 2 Ba at 2.76 Å

3) P1, 156.7 Å³ per formula unit, relative energy 138 meV/atom
   Ba: 9 O at 2.56–3.49 Å
   La: 6 O at 2.32–2.59 Å
   Ti: 6 O at 1.81–2.18 Å
   Cu: 4 O at 1.80–1.86 Å
   O: 0 to 1 Cu at 1.80–1.86 Å, 1 Ti at 1.81–2.18 Å, 1 La at 2.32–2.59 Å, 1 to 2 Ba at 2.56–3.49 Å

* * *

# Polymorphs of La2Ti3O9 (±2 kcal/mol)

1) P2_1, 190.1 Å³ per formula unit, relative energy 25.5 kcal/mol
   La: 8 to 9 O at 2.39–3.25 Å
   Ti: 4 to 6 O at 1.71–2.48 Å
   O: 1 to 4 Ti at 1.71–2.48 Å, 0 to 3 La at 2.39–3.25 Å

2) I4mm, 180.7 Å³ per formula unit, relative energy 80.5 kcal/mol
   La: 8 O at 2.32–2.89 Å
   Ti: 5 O at 1.62–2.09 Å
   O: 1 to 2 Ti at 1.62–2.09 Å, 0 to 4 La at 2.32–2.89 Å

3) I23, 182.6 Å³ per formula unit, relative energy 25.0 kcal/mol
   La: 9 O at 2.48–2.86 Å
   Ti: 6 O at 1.92–1.99 Å, 1 Ti at 2.83 Å
   O: 2 Ti at 1.92–1.99 Å, 2 La at 2.48–2.86 Å

4) Pnma, 203.9 Å³ per formula unit, relative energy 36.9 kcal/mol
   La: 7 to 8 O at 2.30–3.05 Å
   Ti: 4 to 6 O at 1.74–2.08 Å
   O: 1 to 2 Ti at 1.74–2.08 Å, 1 to 2 La at 2.30–3.05 Å

5) P-1, 182.2 Å³ per formula unit, relative energy 9.0 kcal/mol
   La: 9 O at 2.35–3.16 Å
   Ti: 4 to 6 O at 1.76–2.04 Å, 0 to 1 Ti at 2.75 Å
   O: 1 to 3 Ti at 1.76–2.04 Å, 0 to 3 La at 2.35–3.16 Å

6) P6_3/m, 215.1 Å³ per formula unit, relative energy 46.4 kcal/mol
   La: 9 O at 2.40–3.10 Å
   Ti: 4 O at 1.78–1.88 Å
   O: 1 to 2 Ti at 1.78–1.88 Å, 2 La at 2.40–3.10 Å

7) C2, 172.6 Å³ per formula unit, relative energy 0.0 kcal/mol
   La: 12 O at 2.54–2.95 Å
   Ti: 6 O at 1.84–2.08 Å
   O: 2 Ti at 1.84–2.08 Å, 1 to 4 La at 2.54–2.95 Å

8) C2/m, 172.5 Å³ per formula unit, relative energy 0.2 kcal/mol
   La: 12 O at 2.54–2.79 Å
   Ti: 6 O at 1.84–2.08 Å
   O: 2 Ti at 1.84–2.08 Å, 1 to 4 La at 2.54–2.79 Å

* * *

# Polymorphs of Mg14LaTi (±10 kJ/mol)

A) P-6m2, 377.3 Å³ per formula unit, relative energy 5.8 kJ/mol; a = 6.531 Å, c = 10.215 Å
   La: 12 Mg at 3.27 Å
   Mg: 10 to 12 Mg at 3.08–3.43 Å, 0 to 2 Ti at 3.06–3.27 Å, 0 to 2 La at 3.27 Å
   Ti: 12 Mg at 3.06–3.27 Å
B) Amm2, 376.4 Å³ per formula unit, relative energy 0.0 kJ/mol; a = 10.387 Å, b = 6.298 Å, c = 11.509 Å
   La: 2 Ti at 3.16 Å, 14 Mg at 3.24–4.30 Å
   Mg: 8 to 12 Mg at 3.08–3.37 Å, 0 to 2 Ti at 3.09–3.48 Å, 0 to 2 La at 3.24–4.30 Å
   Ti: 10 Mg at 3.09–3.48 Å, 2 La at 3.16 Å

* * *

# Polymorphs of Na2MgLa2Ti3O10 (±7 meV/atom)

a) Imm2, 260.3 Å³ per formula unit, relative energy 97 meV/atom; a = 4.087 Å, b = 32.861 Å, c = 3.876 Å
   Na: 4 O at 2.25–2.67 Å
   La: 7 O at 2.36–3.34 Å
   Mg: 4 O at 1.94–2.04 Å
   Ti: 5 to 6 O at 1.74–2.11 Å
   O: 1 to 2 Ti at 1.74–2.11 Å, 0 to 2 La at 2.36–3.34 Å, 0 to 3 Na at 2.25–2.67 Å, 0 to 2 Mg at 1.94–2.04 Å
b) I-4m2, 206.1 Å³ per formula unit, relative energy 0 meV/atom; a = 3.916 Å, c = 26.886 Å
   Na: 9 O at 2.30–2.90 Å
   La: 12 O at 2.60–2.78 Å
   Mg: 4 O at 2.09 Å
   Ti: 6 O at 1.95–2.03 Å
   O: 1 to 2 Ti at 1.95–2.03 Å, 0 to 5 Na at 2.30–2.90 Å, 0 to 4 La at 2.60–2.78 Å, 0 to 2 Mg at 2.09 Å